Relaxed crystal structures (computed, ±0.07 eV per atom)

### Na10Zn7Sn7H24S26O12
Space group R3 (No. 146), 258 atoms in the conventional cell
Cell: a = 12.542 Å, c = 30.747 Å
Na ×3 at 0.6667 0.3333 0.5839
Na ×3 at 0.0000 0.0000 0.3547
Na ×9 at 0.7988 0.6020 0.5470
Na ×9 at 0.4747 0.5262 0.3837
Na ×3 at 0.3333 0.6667 0.4175
Na ×3 at 0.3333 0.6667 0.5203
Zn ×3 at 0.6667 0.3333 0.4096
Zn ×9 at 0.4328 0.8685 0.6429
Zn ×9 at 0.1071 0.8929 0.4725
Sn ×9 at 0.8311 0.6661 0.4167
Sn ×9 at 0.1665 0.8217 0.5829
Sn ×3 at 0.0000 0.0000 0.5713
H ×9 at 0.5904 0.1560 0.5076
H ×9 at 0.9252 0.4524 0.5476
H ×9 at 0.7218 0.1604 0.6342
H ×9 at 0.8337 0.2895 0.6427
H ×9 at 0.5155 0.7525 0.3431
H ×9 at 0.2183 0.4057 0.3836
H ×9 at 0.5078 0.6132 0.4683
H ×9 at 0.3804 0.4991 0.4757
S ×3 at 0.6667 0.3333 0.3339
S ×9 at 0.3416 0.0613 0.3525
S ×9 at 0.8525 0.4934 0.4355
S ×9 at 0.0365 0.8295 0.4030
S ×9 at 0.3137 0.0322 0.4759
S ×9 at 0.0480 0.7290 0.5195
S ×9 at 0.3739 0.8763 0.5710
S ×3 at 0.0000 0.0000 0.4942
S ×9 at 0.0531 0.6994 0.6429
S ×9 at 0.1872 0.0239 0.6001
O ×9 at 0.8397 0.4201 0.5389
O ×9 at 0.7574 0.2466 0.6259
O ×9 at 0.2495 0.4908 0.3744
O ×9 at 0.4208 0.5790 0.4612
Volume 1396.2 Å³ per formula unit, formation energy −89.97 eV per formula unit

### Na2H5TeSO10
Space group Cc (No. 9), 76 atoms in the conventional cell
Cell: a = 5.417 Å, b = 10.273 Å, c = 14.732 Å, β = 94.05 °
Na ×4 at 0.3535 0.2483 0.6262
Na ×4 at 0.4673 0.0590 0.8052
Te ×4 at 0.4976 0.4747 0.0015
H ×4 at 0.1724 0.1309 0.3720
H ×4 at 0.3346 0.2527 0.0104
H ×4 at 0.3404 0.0312 0.1143
H ×4 at 0.4467 0.3092 0.4336
H ×4 at 0.5530 0.0247 0.4872
S ×4 at 0.3878 0.2612 0.2461
O ×4 at 0.1369 0.0394 0.3887
O ×4 at 0.3228 0.0308 0.5631
O ×4 at 0.2934 0.2685 0.3392
O ×4 at 0.3758 0.1251 0.2153
O ×4 at 0.5316 0.3386 0.4925
O ×4 at 0.4994 0.2910 0.0217
O ×4 at 0.7171 0.1578 0.6867
O ×4 at 0.6749 0.0302 0.4407
O ×4 at 0.6413 0.3097 0.2481
O ×4 at 0.8559 0.0250 0.1131
Volume 204.4 Å³ per formula unit, formation energy −25.20 eV per formula unit

### Na2H6TeSO10
Space group Cc (No. 9), 80 atoms in the conventional cell
Cell: a = 5.422 Å, b = 10.181 Å, c = 15.206 Å, β = 94.47 °
Na ×4 at 0.3686 0.2571 0.5742
Na ×4 at 0.2472 0.4214 0.3844
Te ×4 at 0.7087 0.4934 0.6936
H ×4 at 0.8769 0.2685 0.6890
H ×4 at 0.1528 0.4955 0.7085
H ×4 at 0.8700 0.0379 0.5793
H ×4 at 0.8883 0.4539 0.5522
H ×4 at 0.5345 0.3860 0.8193
H ×4 at 0.2493 0.2078 0.7632
S ×4 at 0.3225 0.2559 0.9462
O ×4 at 0.3306 0.3932 0.9758
O ×4 at 0.0315 0.4916 0.7533
O ×4 at 0.1713 0.1801 0.7048
O ×4 at 0.0730 0.2026 0.9486
O ×4 at 0.7125 0.3070 0.6761
O ×4 at 0.3833 0.4840 0.6337
O ×4 at 0.5696 0.4778 0.8031
O ×4 at 0.3448 0.0333 0.5854
O ×4 at 0.5005 0.1756 0.0026
O ×4 at 0.4065 0.2486 0.8554
Volume 209.2 Å³ per formula unit, formation energy −28.81 eV per formula unit

### Na6UH2S4O18
Space group P-1 (No. 2), 62 atoms in the conventional cell
Cell: a = 5.474 Å, b = 11.226 Å, c = 13.777 Å, α = 87.47 °, β = 88.20 °, γ = 81.66 °
Na ×2 at 0.1461 0.7603 0.9054
Na ×2 at 0.2555 0.9475 0.3820
Na ×2 at 0.2553 0.8032 0.6063
Na ×2 at 0.7516 0.4743 0.9108
Na ×1 at 0.0000 0.5000 0.5000
Na ×2 at 0.7302 0.7731 0.7504
Na ×1 at 0.5000 0.0000 0.0000
U ×2 at 0.2525 0.2947 0.7433
H ×2 at 0.5137 0.5008 0.4732
H ×2 at 0.1250 0.8658 0.0812
S ×2 at 0.2627 0.5662 0.7505
S ×2 at 0.3146 0.2831 0.9964
S ×2 at 0.2135 0.9764 0.7644
S ×2 at 0.1941 0.2129 0.5015
O ×2 at 0.1252 0.1073 0.7461
O ×2 at 0.4447 0.9427 0.7084
O ×2 at 0.2126 0.5004 0.6634
O ×2 at 0.1176 0.2964 0.5832
O ×2 at 0.4848 0.6519 0.9762
O ×2 at 0.3816 0.2275 0.9006
O ×2 at 0.0221 0.9103 0.7292
O ×2 at 0.3957 0.4690 0.8148
O ×2 at 0.7142 0.8158 0.9322
O ×2 at 0.0838 0.3660 0.9904
O ×2 at 0.2471 0.9516 0.8685
O ×2 at 0.9559 0.8852 0.4917
O ×2 at 0.0487 0.6503 0.2117
O ×2 at 0.4157 0.6594 0.7255
O ×2 at 0.4467 0.7651 0.2997
O ×2 at 0.1399 0.2852 0.4113
O ×2 at 0.0331 0.6188 0.7988
O ×2 at 0.5438 0.8343 0.4921
Volume 418.2 Å³ per formula unit, formation energy −60.67 eV per formula unit

### NaV3H6S2O14
Space group R-3m (No. 166), 78 atoms in the conventional cell
Cell: a = 7.257 Å, c = 16.687 Å
Na ×3 at 0.0000 0.0000 0.0000
V ×9 at 0.8333 0.1667 0.1667
H ×18 at 0.1950 0.3900 0.1051
S ×6 at 0.3333 0.6667 0.3554
O ×6 at 0.3333 0.6667 0.2680
O ×18 at 0.4442 0.5558 0.3847
O ×18 at 0.5402 0.0803 0.2009
Volume 253.7 Å³ per formula unit, formation energy −47.30 eV per formula unit

### NaZn3H3S2O9
Space group P3c1 (No. 158), 36 atoms in the conventional cell
Cell: a = 5.833 Å, c = 13.225 Å
Na ×2 at 0.6667 0.3333 0.9881
Zn ×6 at 0.6663 0.6776 0.2544
H ×2 at 0.6667 0.3333 0.1686
H ×2 at 0.3333 0.6667 0.1312
H ×2 at 0.0000 0.0000 0.8754
S ×2 at 0.3333 0.6667 0.4433
S ×2 at 0.0000 0.0000 0.5596
O ×2 at 0.6667 0.3333 0.2414
O ×2 at 0.3333 0.6667 0.2047
O ×2 at 0.0000 0.0000 0.8018
O ×6 at 0.5080 0.5680 0.3967
O ×6 at 0.8154 0.0872 0.6056
Volume 194.9 Å³ per formula unit, formation energy −28.43 eV per formula unit

### NaZn2H3S2O8
Space group P-1 (No. 2), 32 atoms in the conventional cell
Cell: a = 6.280 Å, b = 7.754 Å, c = 8.800 Å, α = 100.52 °, β = 109.43 °, γ = 111.91 °
Na ×2 at 0.4270 0.8249 0.0861
Zn ×2 at 0.1836 0.1716 0.1937
Zn ×1 at 0.5000 0.0000 0.5000
Zn ×1 at 0.0000 0.0000 0.5000
H ×2 at 0.5476 0.5534 0.2656
H ×2 at 0.2976 0.5509 0.2697
H ×2 at 0.3848 0.2821 0.5060
S ×2 at 0.2445 0.7426 0.6987
S ×2 at 0.9365 0.6988 0.1515
O ×2 at 0.4067 0.4869 0.2933
O ×2 at 0.2877 0.1442 0.4305
O ×2 at 0.8209 0.7442 0.2711
O ×2 at 0.7896 0.2535 0.7345
O ×2 at 0.9720 0.8618 0.0718
O ×2 at 0.7298 0.0818 0.3684
O ×2 at 0.5120 0.8295 0.8465
O ×2 at 0.0877 0.7437 0.7964
Volume 175.6 Å³ per formula unit, formation energy −24.56 eV per formula unit

### Na6ZnH4S4O18
Space group P1 (No. 1), 33 atoms in the conventional cell
Cell: a = 6.337 Å, b = 6.688 Å, c = 11.182 Å, α = 84.14 °, β = 89.82 °, γ = 67.59 °
Na ×1 at 0.7059 0.4255 0.0271
Na ×1 at 0.1757 0.6596 0.9519
Na ×1 at 0.9811 0.9306 0.2219
Na ×1 at 0.9211 0.1283 0.7544
Na ×1 at 0.7632 0.2918 0.4796
Na ×1 at 0.2124 0.7034 0.5259
Zn ×1 at 0.2554 0.0459 0.9953
H ×1 at 0.8542 0.0308 0.9756
H ×1 at 0.4609 0.8604 0.8337
H ×1 at 0.2772 0.9741 0.6828
H ×1 at 0.6410 0.9018 0.4748
S ×1 at 0.6019 0.6873 0.2875
S ×1 at 0.3615 0.3093 0.7383
S ×1 at 0.0848 0.4203 0.2328
S ×1 at 0.8747 0.6244 0.7446
O ×1 at 0.4361 0.7432 0.0811
O ×1 at 0.3655 0.2879 0.9700
O ×1 at 0.7630 0.9520 0.4563
O ×1 at 0.2330 0.0083 0.5971
O ×1 at 0.9261 0.7679 0.3970
O ×1 at 0.0783 0.2429 0.5900
O ×1 at 0.5150 0.6659 0.4085
O ×1 at 0.5358 0.3218 0.6540
O ×1 at 0.7709 0.4482 0.2699
O ×1 at 0.1891 0.5563 0.7362
O ×1 at 0.3813 0.6969 0.2062
O ×1 at 0.5096 0.2854 0.8659
O ×1 at 0.0181 0.5758 0.1247
O ×1 at 0.8714 0.4527 0.8357
O ×1 at 0.1656 0.1952 0.2059
O ×1 at 0.8277 0.8263 0.8002
O ×1 at 0.2999 0.9053 0.8459
O ×1 at 0.9427 0.0745 0.0292
Volume 435.5 Å³ per formula unit, formation energy −40.04 eV per formula unit